# Crystal structure (calculated, from a machine-learned potential, ±3 kJ/mol per atom)

### Cd3B7O14
Space group R3c (No. 161), 144 atoms in the conventional cell
Cell: a = 8.800 Å, c = 21.417 Å
Cd ×18 at 0.5234 0.0513 0.5119; neighbours 5 O at 2.20–2.26 Å
B ×18 at 0.9949 0.4992 0.7507; neighbours 4 O at 1.45–1.50 Å
B ×18 at 0.8661 0.4334 0.8628; neighbours 4 O at 1.44–1.55 Å
B ×6 at 0.6667 0.3333 0.7317; neighbours 3 O at 1.37 Å
O ×6 at 0.6667 0.3333 0.5446; neighbours 3 Cd at 2.26 Å
O ×6 at 0.6667 0.3333 0.8481; neighbours 3 B at 1.55 Å
O ×18 at 0.5169 0.3433 0.7282; neighbours 2 B at 1.37–1.50 Å, 1 Cd at 2.20 Å
O ×18 at 0.6935 0.0779 0.8737; neighbours 2 B at 1.44 Å, 1 Cd at 2.22 Å
O ×18 at 0.8940 0.3533 0.9186; neighbours 2 B at 1.47 Å, 1 Cd at 2.21 Å
O ×18 at 0.5809 0.5486 0.8121; neighbours 2 B at 1.45 Å, 1 Cd at 2.24 Å
Volume 239.4 Å³ per formula unit, formation energy −5424 kJ/mol